## Relaxed crystal structures (calculated, ±0.03 eV per atom)

MgFeVP4O14
Space group P1 (No. 1), 21 atoms in the conventional cell
Cell: a = 4.852 Å, b = 6.841 Å, c = 8.153 Å, α = 90.16 °, β = 91.12 °, γ = 109.21 °
Mg ×1 at 0.1904 0.6920 0.6298; neighbours 5 O at 1.96–2.20 Å
V ×1 at 0.7697 0.2542 0.4955; neighbours 6 O at 1.89–2.12 Å
Fe ×1 at 0.2051 0.7203 0.0183; neighbours 6 O at 1.92–2.23 Å
P ×1 at 0.6061 0.4763 0.8233; neighbours 4 O at 1.48–1.59 Å
P ×1 at 0.7896 0.9033 0.2249; neighbours 4 O at 1.51–1.62 Å
P ×1 at 0.2161 0.0756 0.7242; neighbours 4 O at 1.49–1.57 Å
P ×1 at 0.3786 0.5038 0.3166; neighbours 4 O at 1.49–1.60 Å
O ×1 at 0.9796 0.1565 0.6688; neighbours 1 P at 1.49 Å, 1 V at 1.97 Å
O ×1 at 0.8628 0.0988 0.3267; neighbours 1 P at 1.51 Å, 1 V at 1.89 Å
O ×1 at 0.8110 0.5302 0.9667; neighbours 1 P at 1.48 Å, 1 Fe at 1.96 Å
O ×1 at 0.7614 0.4867 0.6586; neighbours 1 P at 1.54 Å, 1 V at 2.08 Å, 1 Mg at 2.11 Å
O ×1 at 0.5266 0.3475 0.3485; neighbours 1 P at 1.49 Å, 1 V at 1.92 Å
O ×1 at 0.3907 0.0258 0.5839; neighbours 1 P at 1.54 Å, 1 V at 2.12 Å, 1 Mg at 2.20 Å
O ×1 at 0.4254 0.2378 0.8471; neighbours 2 P at 1.57–1.59 Å
O ×1 at 0.6087 0.7294 0.3522; neighbours 2 P at 1.60–1.62 Å
O ×1 at 0.6001 0.8975 0.0751; neighbours 1 P at 1.51 Å, 1 Fe at 1.95 Å
O ×1 at 0.3923 0.5969 0.8106; neighbours 1 P at 1.53 Å, 1 Mg at 1.98 Å, 1 Fe at 2.23 Å
O ×1 at 0.2596 0.4957 0.1452; neighbours 1 P at 1.50 Å, 1 Fe at 1.94 Å
O ×1 at 0.1504 0.4968 0.4473; neighbours 1 P at 1.54 Å, 1 Mg at 1.96 Å, 1 V at 2.08 Å
O ×1 at 0.1087 0.8729 0.8174; neighbours 1 P at 1.52 Å, 1 Fe at 2.07 Å, 1 Mg at 2.09 Å
O ×1 at 0.0644 0.8558 0.1883; neighbours 1 P at 1.51 Å, 1 Fe at 1.92 Å
Volume 255.5 Å³ per formula unit, formation energy -52.98 eV per formula unit

---

MgFeVP4O14
Space group P1 (No. 1), 21 atoms in the conventional cell
Cell: a = 4.818 Å, b = 6.851 Å, c = 8.179 Å, α = 90.39 °, β = 90.90 °, γ = 109.28 °
Mg ×1 at 0.1842 0.7094 0.1197; neighbours 5 O at 1.96–2.22 Å
V ×1 at 0.2086 0.7334 0.5031; neighbours 6 O at 1.93–2.12 Å
Fe ×1 at 0.7630 0.2647 0.9809; neighbours 6 O at 1.88–2.16 Å
P ×1 at 0.3785 0.5186 0.8078; neighbours 4 O at 1.49–1.60 Å
P ×1 at 0.2071 0.0942 0.2139; neighbours 4 O at 1.49–1.58 Å
P ×1 at 0.7943 0.9160 0.7147; neighbours 4 O at 1.50–1.62 Å
P ×1 at 0.6035 0.4951 0.3119; neighbours 4 O at 1.49–1.59 Å
O ×1 at 0.0681 0.8640 0.6791; neighbours 1 P at 1.51 Å, 1 V at 1.93 Å
O ×1 at 0.1041 0.8929 0.3072; neighbours 1 P at 1.52 Å, 1 V at 2.09 Å, 1 Mg at 2.10 Å
O ×1 at 0.1527 0.5096 0.9418; neighbours 1 P at 1.54 Å, 1 Mg at 1.96 Å, 1 Fe at 2.09 Å
O ×1 at 0.2558 0.5107 0.6384; neighbours 1 P at 1.49 Å, 1 V at 1.96 Å
O ×1 at 0.3858 0.6158 0.3048; neighbours 1 P at 1.54 Å, 1 Mg at 2.01 Å, 1 V at 2.12 Å
O ×1 at 0.6057 0.9090 0.5640; neighbours 1 P at 1.51 Å, 1 V at 1.95 Å
O ×1 at 0.6095 0.7448 0.8426; neighbours 2 P at 1.60–1.62 Å
O ×1 at 0.4200 0.2578 0.3351; neighbours 2 P at 1.58 Å
O ×1 at 0.3837 0.0460 0.0726; neighbours 1 P at 1.54 Å, 1 Fe at 2.10 Å, 1 Mg at 2.22 Å
O ×1 at 0.5308 0.3630 0.8347; neighbours 1 P at 1.50 Å, 1 Fe at 1.90 Å
O ×1 at 0.7553 0.5100 0.1471; neighbours 1 P at 1.53 Å, 1 Mg at 2.08 Å, 1 Fe at 2.16 Å
O ×1 at 0.8098 0.5470 0.4553; neighbours 1 P at 1.49 Å, 1 V at 1.96 Å
O ×1 at 0.8684 0.1120 0.8150; neighbours 1 P at 1.50 Å, 1 Fe at 1.88 Å
O ×1 at 0.9668 0.1731 0.1605; neighbours 1 P at 1.49 Å, 1 Fe at 1.97 Å
Volume 254.8 Å³ per formula unit, formation energy -52.96 eV per formula unit

---

MgFeVP4O14
Space group P1 (No. 1), 21 atoms in the conventional cell
Cell: a = 4.881 Å, b = 6.730 Å, c = 8.020 Å, α = 93.76 °, β = 92.58 °, γ = 105.48 °
Mg ×1 at 0.6871 0.2071 0.8748; neighbours 6 O at 1.97–2.28 Å
V ×1 at 0.5044 0.2704 0.4902; neighbours 6 O at 1.95–2.06 Å
Fe ×1 at 0.4513 0.6954 0.0378; neighbours 5 O at 1.89–2.07 Å
P ×1 at 0.8686 0.4665 0.1863; neighbours 4 O at 1.49–1.62 Å
P ×1 at 0.1530 0.9503 0.7832; neighbours 4 O at 1.49–1.58 Å
P ×1 at 0.9056 0.0606 0.2763; neighbours 4 O at 1.50–1.64 Å
P ×1 at 0.1148 0.5203 0.6790; neighbours 4 O at 1.50–1.58 Å
O ×1 at 0.2203 0.1021 0.3172; neighbours 1 P at 1.50 Å, 1 V at 1.98 Å
O ×1 at 0.3472 0.1215 0.6957; neighbours 1 P at 1.52 Å, 1 V at 2.06 Å, 1 Mg at 2.08 Å
O ×1 at 0.6866 0.4811 0.0277; neighbours 1 P at 1.54 Å, 1 Fe at 2.07 Å, 1 Mg at 2.15 Å
O ×1 at 0.7253 0.4788 0.3450; neighbours 1 P at 1.49 Å, 1 V at 2.00 Å
O ×1 at 0.8073 0.3883 0.6783; neighbours 1 P at 1.53 Å, 1 V at 2.03 Å, 1 Mg at 2.07 Å
O ×1 at 0.7434 0.0904 0.4266; neighbours 1 P at 1.50 Å, 1 V at 1.95 Å
O ×1 at 0.8744 0.2292 0.1431; neighbours 2 P at 1.62–1.64 Å, 1 Mg at 2.28 Å
O ×1 at 0.0969 0.7491 0.6588; neighbours 2 P at 1.58 Å
O ×1 at 0.3397 0.9289 0.9383; neighbours 1 P at 1.55 Å, 1 Fe at 2.00 Å, 1 Mg at 2.27 Å
O ×1 at 0.1712 0.6008 0.1907; neighbours 1 P at 1.51 Å, 1 Fe at 1.89 Å
O ×1 at 0.2521 0.5143 0.8508; neighbours 1 P at 1.51 Å, 1 Fe at 1.92 Å
O ×1 at 0.2768 0.4645 0.5376; neighbours 1 P at 1.50 Å, 1 V at 1.96 Å
O ×1 at 0.7735 0.8602 0.1721; neighbours 1 P at 1.51 Å, 1 Fe at 1.90 Å
O ×1 at 0.8756 0.9870 0.8236; neighbours 1 P at 1.49 Å, 1 Mg at 1.97 Å
Volume 252.8 Å³ per formula unit, formation energy -52.90 eV per formula unit